Crystal structures (computed, machine-learned potential, ±0.05 eV/atom)

### PmPrHg2
Space group Fm-3m (No. 225), 16 atoms in the conventional cell
Cell: a = 7.516 Å
Pm ×4 at 0.0000 0.0000 0.5000
Pr ×4 at 0.5000 0.5000 0.0000
Hg ×8 at 0.7500 0.7500 0.2500
Volume 106.1 Å³ per formula unit, formation energy -0.631 eV/atom
Same arrangement of atoms: NdTmZn2, EuCdHg2, ScZnHg2, Mg2SmDy

### PmRh2Hg
Space group Fm-3m (No. 225), 16 atoms in the conventional cell
Cell: a = 6.616 Å
Pm ×4 at 0.5000 0.5000 0.0000
Hg ×4 at 0.5000 0.0000 0.0000
Rh ×8 at 0.2500 0.2500 0.2500
Volume 72.4 Å³ per formula unit, formation energy -0.522 eV/atom
Same arrangement of atoms: SmRh2Ga, LuZrRu2, ThScTc2, SmAg2Cd